Reactions of solids, 0 K (calculated, machine-learned potential)

3 NaCl + ScF3 ⟶ 3 NaF + ScCl3
Formation energies (kJ/mol): NaCl -412.8; ScF3 -1652.7; NaF -576.3; ScCl3 -951.0.
ΔE = 3×(-576.3) + 1×(-951.0) − 3×(-412.8) − 1×(-1652.7) ≈ 211 ± 7 kJ/mol

Cs2O + BaBr2 ⟶ 2 CsBr + BaO
Formation energies (kJ/mol): Cs2O -339.2; BaBr2 -747.5; CsBr -400.1; BaO -552.8.
ΔE = 2×(-400.1) + 1×(-552.8) − 1×(-339.2) − 1×(-747.5) ≈ -266 ± 10 kJ/mol